Crystal structure (computed, from a machine-learned potential, ±3 kJ/mol per atom)

Li3Cu5O8
Space group P-1 (No. 2), 16 atoms in the conventional cell
Cell: a = 5.761 Å, b = 5.772 Å, c = 5.802 Å, α = 119.07 °, β = 91.79 °, γ = 118.32 °
Li ×1; neighbours 6 O at 2.04–2.18 Å
Li ×1; neighbours 6 O at 2.06–2.17 Å
Li ×1; neighbours 6 O at 2.06–2.17 Å
Cu ×1; neighbours 6 O at 1.91–2.28 Å
Cu ×1; neighbours 6 O at 1.90–2.25 Å
Cu ×1; neighbours 6 O at 1.99–2.01 Å
Cu ×1; neighbours 6 O at 1.99–2.01 Å
Cu ×1; neighbours 6 O at 1.98–2.01 Å
O ×2; neighbours 3 Cu at 1.99–2.01 Å, 3 Li at 2.04–2.17 Å
O ×2; neighbours 4 Cu at 1.90–2.28 Å, 2 Li at 2.06–2.17 Å
O ×2; neighbours 4 Cu at 2.00–2.03 Å, 2 Li at 2.14–2.17 Å
O ×2; neighbours 4 Cu at 1.91–2.25 Å, 2 Li at 2.06–2.18 Å
Volume 139.6 Å³ per formula unit, formation energy -1654 kJ/mol

* * *

Crystal structures (±0.03 eV/atom)

LiCuO
Space group F-43m (No. 216), 12 atoms in the conventional cell
Cell: a = 4.877 Å
Li ×4; neighbours 4 O at 2.11 Å
Cu ×4; neighbours 4 O at 2.11 Å
O ×4; neighbours 4 Li at 2.11 Å, 4 Cu at 2.11 Å
Volume 29.0 Å³ per formula unit, formation energy -1.012 eV/atom
Same arrangement of atoms: BaBrCl

LiCu3O3
Space group I4/mmm (No. 139), 56 atoms in the conventional cell
Cell: a = 3.934 Å, c = 35.185 Å
Li ×4; neighbours 5 O at 2.00–2.11 Å
Li ×4; neighbours 5 O at 2.00–2.17 Å
Cu ×8; neighbours 2 O at 1.86 Å
Cu ×4; neighbours 4 O at 1.97 Å
Cu ×4; neighbours 4 O at 1.97 Å
Cu ×4; neighbours 5 O at 1.97–2.45 Å
Cu ×4; neighbours 4 O at 1.97 Å
O ×8; neighbours 3 Cu at 1.86–1.97 Å, 2 Li at 2.00 Å
O ×8; neighbours 3 Cu at 1.86–1.97 Å, 2 Li at 2.00 Å
O ×2; neighbours 6 Cu at 1.97–2.45 Å
O ×4; neighbours 4 Cu at 1.97 Å, 1 Li at 2.11 Å
O ×2; neighbours 4 Cu at 1.97 Å, 2 Li at 2.17 Å
Volume 68.1 Å³ per formula unit, formation energy -1.025 eV/atom

Li7Cu6O12
Space group P1 (No. 1), 25 atoms in the conventional cell
Cell: a = 5.125 Å, b = 6.686 Å, c = 8.002 Å, α = 107.82 °, β = 101.42 °, γ = 98.32 °
Li ×1; neighbours 4 O at 1.89–2.15 Å
Li ×1; neighbours 4 O at 1.97–2.11 Å
Li ×1; neighbours 4 O at 1.89–2.01 Å
Li ×1; neighbours 5 O at 1.93–2.41 Å
Li ×1; neighbours 5 O at 1.91–2.44 Å
Li ×1; neighbours 5 O at 1.93–2.33 Å
Li ×1; neighbours 5 O at 1.92–2.47 Å
Cu ×1; neighbours 4 O at 1.92–1.98 Å
Cu ×1; neighbours 4 O at 1.81–1.84 Å
Cu ×1; neighbours 4 O at 1.81–1.85 Å
Cu ×1; neighbours 4 O at 1.82–1.84 Å
Cu ×1; neighbours 4 O at 1.81–1.83 Å
Cu ×1; neighbours 4 O at 1.81–1.84 Å
O ×1; neighbours 2 Cu at 1.83 Å, 3 Li at 1.89–2.47 Å
O ×1; neighbours 2 Cu at 1.83–1.98 Å, 4 Li at 1.96–2.33 Å
O ×1; neighbours 2 Cu at 1.81 Å, 1 Li at 1.93 Å
O ×1; neighbours 2 Cu at 1.81–1.83 Å, 2 Li at 1.92–1.96 Å
O ×1; neighbours 2 Cu at 1.83 Å, 3 Li at 1.95–2.41 Å
O ×1; neighbours 2 Cu at 1.82–1.92 Å, 3 Li at 1.93–1.96 Å
O ×1; neighbours 2 Cu at 1.83–1.84 Å, 3 Li at 1.93–2.44 Å
O ×1; neighbours 2 Cu at 1.82–1.92 Å, 3 Li at 1.89–1.98 Å
O ×1; neighbours 2 Cu at 1.82 Å, 3 Li at 1.91–2.18 Å
O ×1; neighbours 2 Cu at 1.84 Å, 3 Li at 2.00–2.12 Å
O ×1; neighbours 2 Cu at 1.81–1.82 Å, 2 Li at 1.94–2.09 Å
O ×1; neighbours 2 Cu at 1.81–1.93 Å, 2 Li at 1.92–1.98 Å
Volume 249.6 Å³ per formula unit, formation energy -1.311 eV/atom

Li4Cu3O6
Space group P1 (No. 1), 26 atoms in the conventional cell
Cell: a = 6.452 Å, b = 6.456 Å, c = 7.229 Å, α = 69.01 °, β = 68.28 °, γ = 78.68 °
Li ×1; neighbours 5 O at 2.00–2.28 Å
Li ×1; neighbours 4 O at 1.89–2.02 Å
Li ×1; neighbours 5 O at 1.99–2.19 Å
Li ×1; neighbours 4 O at 1.87–2.00 Å
Li ×1; neighbours 4 O at 1.92–1.98 Å
Li ×1; neighbours 5 O at 1.97–2.20 Å
Li ×1; neighbours 4 O at 1.87–1.99 Å
Li ×1; neighbours 4 O at 1.88–1.99 Å
Cu ×1; neighbours 4 O at 1.82–1.84 Å
Cu ×1; neighbours 4 O at 1.81–1.84 Å
Cu ×1; neighbours 4 O at 1.82–1.85 Å
Cu ×1; neighbours 4 O at 1.82–1.84 Å
Cu ×1; neighbours 4 O at 1.92–1.94 Å
Cu ×1; neighbours 4 O at 1.92–1.95 Å
O ×1; neighbours 2 Cu at 1.84 Å, 3 Li at 1.92–1.99 Å
O ×1; neighbours 2 Cu at 1.82–1.94 Å, 3 Li at 1.89–2.08 Å
O ×1; neighbours 2 Cu at 1.81–1.92 Å, 3 Li at 1.88–2.15 Å
O ×1; neighbours 2 Cu at 1.84 Å, 3 Li at 1.96–2.20 Å
O ×1; neighbours 2 Cu at 1.84 Å, 3 Li at 1.99–2.02 Å
O ×1; neighbours 2 Cu at 1.82–1.92 Å, 3 Li at 1.92–2.28 Å
O ×1; neighbours 2 Cu at 1.82 Å, 2 Li at 2.00 Å
O ×1; neighbours 2 Cu at 1.82–1.93 Å, 3 Li at 1.89–1.98 Å
O ×1; neighbours 2 Cu at 1.82–1.94 Å, 3 Li at 1.87–2.10 Å
O ×1; neighbours 2 Cu at 1.82–1.92 Å, 3 Li at 1.88–1.97 Å
O ×1; neighbours 2 Cu at 1.82–1.95 Å, 3 Li at 1.87–2.04 Å
O ×1; neighbours 2 Cu at 1.82–1.92 Å, 3 Li at 1.90–2.07 Å
Volume 130.2 Å³ per formula unit, formation energy -1.398 eV/atom

LiCu3O4
Space group C2/c (No. 15), 32 atoms in the conventional cell
Cell: a = 8.358 Å, b = 7.705 Å, c = 6.191 Å, β = 131.54 °
Li ×4; neighbours 6 O at 2.07–2.34 Å
Cu ×4; neighbours 6 O at 1.95–2.29 Å
Cu ×4; neighbours 4 O at 1.85 Å
Cu ×4; neighbours 4 O at 1.94–1.96 Å
O ×8; neighbours 3 Cu at 1.86–1.96 Å, 2 Li at 2.10–2.34 Å
O ×8; neighbours 4 Cu at 1.85–2.29 Å, 1 Li at 2.07 Å
Volume 74.6 Å³ per formula unit, formation energy -0.989 eV/atom

Li6CuO4
Space group P4_2/nmc (No. 137), 22 atoms in the conventional cell
Cell: a = 6.527 Å, c = 4.515 Å
Li ×8; neighbours 4 O at 1.99–2.05 Å
Li ×4; neighbours 4 O at 1.87–1.93 Å
Cu ×2; neighbours 4 O at 1.96 Å
O ×8; neighbours 6 Li at 1.87–2.05 Å, 1 Cu at 1.96 Å
Volume 96.2 Å³ per formula unit, formation energy -1.822 eV/atom
Same arrangement of atoms: Na6MnO4, Li6MnO4, Li6FeO4, Li6TeN4

LiCu2O2
Space group Pnma (No. 62), 20 atoms in the conventional cell
Cell: a = 5.683 Å, b = 2.842 Å, c = 12.341 Å
Li ×4; neighbours 5 O at 2.04–2.08 Å
Cu ×4; neighbours 5 O at 1.97–2.47 Å
Cu ×4; neighbours 2 O at 1.85 Å
O ×4; neighbours 4 Cu at 1.85–2.47 Å, 2 Li at 2.08 Å
O ×4; neighbours 3 Cu at 1.86–1.97 Å, 3 Li at 2.04–2.08 Å
Volume 49.8 Å³ per formula unit, formation energy -1.172 eV/atom

LiCu2O2
Space group P4_2/nmc (No. 137), 40 atoms in the conventional cell
Cell: a = 5.683 Å, c = 12.337 Å
Li ×8; neighbours 5 O at 2.04–2.08 Å
Cu ×8; neighbours 2 O at 1.85 Å
Cu ×8; neighbours 5 O at 1.97–2.46 Å
O ×8; neighbours 4 Cu at 1.85–2.46 Å, 2 Li at 2.08 Å
O ×8; neighbours 3 Cu at 1.86–1.97 Å, 3 Li at 2.04–2.08 Å
Volume 49.8 Å³ per formula unit, formation energy -1.172 eV/atom